Reactions of solids, 0 K (computed, machine-learned potential)

3 Ag2Te + Zn3N2 -> 2 Ag3N + 3 ZnTe
Formation energies (eV): Ag2Te −0.34; Zn3N2 −0.24; Ag3N 3.30; ZnTe −1.21.
ΔE = 2×(3.30) + 3×(−1.21) − 3×(−0.34) − 1×(−0.24) = 4.23 ± 0.5 eV

Na2O + CaF2 -> 2 NaF + CaO
Formation energies (eV): Na2O −4.291; CaF2 −12.776; NaF −5.973; CaO −6.584.
ΔE = 2×(−5.973) + 1×(−6.584) − 1×(−4.291) − 1×(−12.776) ≈ −1.46 ± 0.1 eV

2 KBr + Cs2Se -> K2Se + 2 CsBr
Formation energies (eV): KBr −4.01; Cs2Se −3.88; K2Se −3.84; CsBr −4.15.
ΔE = 1×(−3.84) + 2×(−4.15) − 2×(−4.01) − 1×(−3.88) = −0.24 ± 0.2 eV

BeBr2 + ZnS -> BeS + ZnBr2
Formation energies (eV): BeBr2 −3.67; ZnS −2.09; BeS −2.67; ZnBr2 −3.32.
ΔE = 1×(−2.67) + 1×(−3.32) − 1×(−3.67) − 1×(−2.09) = −0.23 ± 0.11 eV

3 CaS + 2 LuCl3 -> 3 CaCl2 + Lu2S3
Formation energies (eV): CaS −4.925; LuCl3 −9.879; CaCl2 −8.300; Lu2S3 −11.690.
ΔE = 3×(−8.300) + 1×(−11.690) − 3×(−4.925) − 2×(−9.879) ≈ −2.06 ± 0.3 eV

MgI2 + CdS -> MgS + CdI2
Formation energies (eV): MgI2 −3.81; CdS −1.60; MgS −3.49; CdI2 −2.13.
ΔE = 1×(−3.49) + 1×(−2.13) − 1×(−3.81) − 1×(−1.60) = −0.21 ± 0.11 eV

3 CaTe + Y2O3 = 3 CaO + Y2Te3   72 ± 8 kcal/mol
Nd2Te3 + 2 LuCl3 = 2 NdCl3 + Lu2Te3   -24 ± 9 kcal/mol
3 Cs2Te + 2 ScBr3 = 6 CsBr + Sc2Te3   -145 ± 12 kcal/mol
2 AlI3 + Lu2Se3 = Al2Se3 + 2 LuI3   1 ± 9 kcal/mol
6 AgI + Zn3N2 = 2 Ag3N + 3 ZnI2   91 ± 13 kcal/mol
Y2O3 + Gd2Se3 = Y2Se3 + Gd2O3   17 ± 7 kcal/mol
3 KCl + AlBr3 = 3 KBr + AlCl3   -15 ± 1.7 kcal/mol
Sc2Se3 + La2S3 = Sc2S3 + La2Se3   -7 ± 7 kcal/mol

Rb2O + BaS → Rb2S + BaO   -106 ± 11 kJ/mol
2 CaS + HfF4 → 2 CaF2 + HfS2   -89 ± 20 kJ/mol
4 AgCl + HfI4 → 4 AgI + HfCl4   -246 ± 9 kJ/mol
3 Li2Te + 2 NdCl3 → 6 LiCl + Nd2Te3   -173 ± 50 kJ/mol

2 KBr + MgF2 -> 2 KF + MgBr2   2.62 ± 0.05 eV
K2S + Rb2Se -> K2Se + Rb2S   0.03 ± 0.18 eV
3 MgI2 + Y2S3 -> 3 MgS + 2 YI3   0.05 ± 0.3 eV
2 BaI2 + HfSe2 -> 2 BaSe + HfI4   2.53 ± 0.3 eV
3 CsI + GaBr3 -> 3 CsBr + GaI3   -0.07 ± 0.07 eV
2 Gd2O3 + 3 ZrSe2 -> 2 Gd2Se3 + 3 ZrO2   -4.03 ± 0.6 eV
2 Li3N + Al2Te3 -> 3 Li2Te + 2 AlN   -11.03 ± 0.4 eV
3 CdS + 2 LuCl3 -> 3 CdCl2 + Lu2S3   0.61 ± 0.3 eV
2 Nd2S3 + 3 ZrI4 -> 4 NdI3 + 3 ZrS2   -0.59 ± 0.6 eV
2 Ag3N + Al2Te3 -> 3 Ag2Te + 2 AlN   -11.32 ± 0.4 eV